# Relaxed crystal structure (calculated, from a machine-learned potential, ±5 kJ/mol per atom)

LiNi2Sn
Space group Fm-3m (No. 225), 16 atoms in the conventional cell
Cell: a = 5.948 Å
Li ×4 at 0.5000 0.0000 0.0000; neighbours 8 Ni at 2.58 Å, 6 Sn at 2.97 Å
Ni ×8 at 0.2500 0.7500 0.7500; neighbours 4 Sn at 2.58 Å, 4 Li at 2.58 Å, 6 Ni at 2.97 Å
Sn ×4 at 0.0000 0.0000 0.0000; neighbours 8 Ni at 2.58 Å, 6 Li at 2.97 Å
Volume 52.6 Å³ per formula unit, formation energy -122 kJ/mol
Same arrangement of atoms: Lu2RuRh, LiPd2Al, BeVFe2, TiFe2Si